Np chlorides (calculated, from a machine-learned potential, ±0.9 kcal/mol per atom of the compound)

compound  Cl per Np  formation energy per Np (kcal/mol)  formation energy per Cl (kcal/mol)
NpCl3     3.00       -223                                -74
NpCl4     4.00       -240                                -60


Crystal structures of CsNp3 (±7 meV/atom)

a) Fm-3m, 129.8 Å³ per formula unit, relative energy 4 meV/atom; a = 8.036 Å
   Cs (0.500, 0.000, 0.500): 14 Np at 3.48–4.02 Å, 12 Cs at 5.68 Å
   Np (0.250, 0.750, 0.750): 10 Np at 3.48–4.02 Å, 4 Cs at 3.48 Å
   Np (0.500, 0.500, 0.500): 8 Np at 3.48 Å, 6 Cs at 4.02 Å
b) Pm-3m, 125.2 Å³ per formula unit, relative energy 0 meV/atom; a = 5.003 Å
   Cs (0.000, 0.000, 0.000): 12 Np at 3.54 Å, 6 Cs at 5.00 Å
   Np (0.000, 0.500, 0.500): 8 Np at 3.54 Å, 4 Cs at 3.54 Å


Crystal structures of ErNp3 (±3 kJ/mol)

A) Pm-3m, 101.0 Å³ per formula unit, relative energy 0.5 kJ/mol; a = 4.657 Å
   Er (0.000, 0.000, 0.000): 12 Np at 3.29 Å, 6 Er at 4.66 Å
   Np (0.000, 0.500, 0.500): 14 Np at 3.29–4.66 Å, 4 Er at 3.29 Å
B) I4/mmm, 100.2 Å³ per formula unit, relative energy 0.0 kJ/mol; a = 4.638 Å, c = 9.314 Å
   Er (0.500, 0.500, 0.500): 14 Np at 3.28–4.66 Å, 4 Er at 4.64 Å
   Np (0.000, 0.500, 0.250): 14 Np at 3.28–4.66 Å, 4 Er at 3.29 Å
   Np (0.000, 0.000, 0.500): 6 Er at 3.28–4.66 Å, 12 Np at 3.29–4.64 Å


Relaxed crystal structures (±0.04 eV per atom)

EuNpO3
Space group Pnma (No. 62), 20 atoms in the conventional cell
Cell: a = 6.127 Å, b = 8.519 Å, c = 5.970 Å
Eu ×4 at 0.9533 0.7500 0.0132; neighbours 8 O at 2.47–3.08 Å
Np ×4 at 0.5000 0.5000 0.0000; neighbours 6 O at 2.23 Å
O ×8 at 0.7023 0.5591 0.2995; neighbours 2 Np at 2.23 Å, 3 Eu at 2.49–3.08 Å
O ×4 at 0.0456 0.7500 0.6105; neighbours 2 Np at 2.25 Å, 2 Eu at 2.47–2.60 Å
Volume 77.9 Å³ per formula unit, formation energy -17.20 eV per formula unit

---

Ce2W3O12
Space group C2/c (No. 15), 68 atoms in the conventional cell
Cell: a = 7.805 Å, b = 11.658 Å, c = 11.582 Å, β = 109.63 °
Ce ×8 at 0.8208 0.6265 0.4050; neighbours 8 O at 2.41–2.52 Å
W ×4 at 0.0000 0.6175 0.7500; neighbours 4 O at 1.76–1.81 Å
W ×8 at 0.6540 0.6454 0.0474; neighbours 5 O at 1.74–2.14 Å
O ×8 at 0.3844 0.7870 0.5756; neighbours 2 W at 1.89–2.14 Å, 1 Ce at 2.45 Å
O ×8 at 0.6360 0.5377 0.9395; neighbours 1 W at 1.74 Å, 1 Ce at 2.51 Å
O ×8 at 0.7198 0.4265 0.6915; neighbours 1 W at 1.78 Å, 1 Ce at 2.41 Å
O ×8 at 0.5138 0.9601 0.3881; neighbours 1 W at 1.81 Å, 2 Ce at 2.50–2.52 Å
O ×8 at 0.6929 0.7949 0.2792; neighbours 1 W at 1.76 Å, 1 Ce at 2.45 Å
O ×8 at 0.5710 0.7010 0.4608; neighbours 1 W at 1.84 Å, 2 Ce at 2.41–2.51 Å
Volume 248.1 Å³ per formula unit, formation energy -47.57 eV per formula unit

---

Sc19Ru4Br28
Space group Cm (No. 8), 102 atoms in the conventional cell
Cell: a = 15.512 Å, b = 15.467 Å, c = 10.945 Å, β = 90.78 °
Sc ×4 at 0.7237 0.3951 0.8821; neighbours 5 Br at 2.66–2.99 Å
Sc ×2 at 0.6183 0.5000 0.6719; neighbours 5 Br at 2.66–2.99 Å
Sc ×4 at 0.1070 0.7783 0.1156; neighbours 5 Br at 2.76–3.02 Å
Sc ×4 at 0.0012 0.8849 0.3288; neighbours 5 Br at 2.77–2.99 Å
Sc ×4 at 0.8942 0.7776 0.1151; neighbours 5 Br at 2.76–2.99 Å
Sc ×4 at 0.2774 0.6068 0.8823; neighbours 5 Br at 2.77–2.99 Å
Sc ×2 at 0.3835 0.5000 0.6705; neighbours 5 Br at 2.76–3.01 Å
Sc ×2 at 0.3638 0.5000 0.1353; neighbours 3 Br at 2.85 Å
Sc ×4 at 0.9996 0.1369 0.8627; neighbours 3 Br at 2.87 Å
Sc ×2 at 0.6377 0.5000 0.1377; neighbours 3 Br at 2.87 Å
Sc ×4 at 0.0027 0.6219 0.3837; neighbours 6 Br at 2.62–2.80 Å
Sc ×2 at 0.1152 0.5000 0.6132; neighbours 6 Br at 2.61–2.80 Å
Ru ×2 at 0.5979 0.5000 0.9025; neighbours 3 Ru at 3.07 Å
Ru ×4 at 0.0001 0.9003 0.1001; neighbours 3 Ru at 3.07 Å
Ru ×2 at 0.3995 0.5000 0.8996; neighbours 3 Ru at 3.08 Å
Br ×4 at 0.8649 0.2634 0.8706; neighbours 4 Sc at 2.78–2.99 Å
Br ×2 at 0.6301 0.5000 0.3991; neighbours 4 Sc at 2.78–2.99 Å
Br ×4 at 0.2373 0.6337 0.1282; neighbours 4 Sc at 2.80–3.02 Å
Br ×4 at 0.9973 0.8725 0.6012; neighbours 4 Sc at 2.76–2.99 Å
Br ×4 at 0.7628 0.6365 0.1311; neighbours 4 Sc at 2.76–2.99 Å
Br ×4 at 0.1339 0.7359 0.8744; neighbours 4 Sc at 2.76–2.99 Å
Br ×2 at 0.3707 0.5000 0.3955; neighbours 4 Sc at 2.80–3.01 Å
Br ×2 at 0.1287 0.5000 0.3675; neighbours 3 Sc at 2.70–2.72 Å
Br ×4 at 0.0051 0.3726 0.6232; neighbours 2 Sc at 2.61 Å
Br ×2 at 0.8838 0.5000 0.3670; neighbours 2 Sc at 2.64 Å
Br ×4 at 0.7351 0.6238 0.6413; neighbours 2 Sc at 2.66 Å
Br ×2 at 0.8596 0.5000 0.8901; neighbours 2 Sc at 2.66 Å
Br ×4 at 0.8825 0.7539 0.3657; neighbours 3 Sc at 2.77 Å
Br ×4 at 0.0012 0.6351 0.1285; neighbours 3 Sc at 2.76–2.80 Å
Br ×4 at 0.1217 0.7537 0.3672; neighbours 3 Sc at 2.76–2.79 Å
Br ×4 at 0.2518 0.3818 0.6316; neighbours 3 Sc at 2.77–2.80 Å
Br ×2 at 0.1345 0.5000 0.8682; neighbours 3 Sc at 2.77–2.80 Å
Volume 1312.9 Å³ per formula unit, formation energy -80.04 eV per formula unit

---

K6Mo6C5N5Se8
Space group I4 (No. 79), 60 atoms in the conventional cell
Cell: a = 11.488 Å, c = 9.482 Å
K ×8 at 0.2252 0.8668 0.5013; neighbours 3 N at 2.77–3.27 Å, 6 Se at 3.33–3.95 Å
K ×4 at 0.0000 0.5000 0.2503; neighbours 4 N at 2.91 Å, 4 Se at 3.64 Å
Mo ×8 at 0.8447 0.0542 0.9996; neighbours 1 C at 2.19 Å, 4 Se at 2.56–2.58 Å, 4 Mo at 2.67–2.71 Å
Mo ×2 at 0.0000 0.0000 0.2044; neighbours 1 C at 2.20 Å, 4 Se at 2.57 Å, 4 Mo at 2.71 Å
Mo ×2 at 0.5000 0.5000 0.2963; neighbours 1 N at 2.24 Å, 4 Se at 2.57 Å, 4 Mo at 2.70 Å
C ×2 at 0.5000 0.5000 0.9359; neighbours 1 N at 1.18 Å, 1 Mo at 2.20 Å
C ×8 at 0.3923 0.1613 0.5001; neighbours 1 N at 1.17 Å, 1 Mo at 2.19 Å
Se ×8 at 0.2980 0.4043 0.3073; neighbours 3 Mo at 2.56–2.58 Å, 4 K at 3.35–3.93 Å
Se ×8 at 0.2016 0.0956 0.1922; neighbours 3 Mo at 2.57–2.58 Å, 4 K at 3.33–3.95 Å
N ×8 at 0.3668 0.0624 0.5001; neighbours 1 C at 1.17 Å, 4 K at 2.77–3.27 Å
N ×2 at 0.0000 0.0000 0.5600; neighbours 1 C at 1.18 Å, 1 Mo at 2.24 Å, 4 K at 3.06 Å
Volume 625.7 Å³ per formula unit, formation energy -19.27 eV per formula unit

---

VOF3
Space group P4_1 (No. 76), 20 atoms in the conventional cell
Cell: a = 5.172 Å, c = 8.910 Å
V ×4 at 0.6043 0.9315 0.5021; neighbours 1 O at 1.55 Å, 5 F at 1.73–2.28 Å
O ×4 at 0.5597 0.1890 0.5879; neighbours 1 V at 1.55 Å
F ×4 at 0.5612 0.2889 0.1269; neighbours 2 V at 1.81–2.28 Å
F ×4 at 0.6462 0.0609 0.8736; neighbours 1 V at 1.73 Å
F ×4 at 0.8304 0.0733 0.3508; neighbours 2 V at 1.93–1.96 Å
Volume 59.6 Å³ per formula unit, formation energy -13.43 eV per formula unit
Same arrangement of atoms: CrOF3, NbOF3

---

Li6UO6
Space group R-3 (No. 148), 39 atoms in the conventional cell
Cell: a = 8.334 Å, c = 7.336 Å
Li ×18 at 0.3126 0.3358 0.3334; neighbours 4 O at 1.93–1.99 Å
U ×3 at 0.6667 0.3333 0.3333; neighbours 6 O at 2.08 Å
O ×18 at 0.1224 0.8751 0.1458; neighbours 4 Li at 1.93–1.99 Å, 1 U at 2.08 Å
Volume 147.1 Å³ per formula unit, formation energy -34.09 eV per formula unit


Crystal structures of NpO2F2 (±7 meV/atom)

A) C2/m, 77.4 Å³ per formula unit, energy above the lowest 415 meV/atom; a = 9.792 Å, b = 4.316 Å, c = 3.762 Å, β = 103.2 °
   Np (0.000, 0.000, 0.500): 4 F at 2.24–2.32 Å, 4 O at 2.28 Å
   O (0.073, 0.500, 0.616): 1 O at 1.50 Å, 2 Np at 2.28 Å
   F (0.365, 0.500, 0.906): 2 Np at 2.24–2.32 Å
B) R-3m, 78.5 Å³ per formula unit, energy above the lowest 0 meV/atom; a = 4.175 Å, c = 15.605 Å
   Np (0.333, 0.667, 0.667): 2 O at 1.74 Å, 6 F at 2.41 Å
   O (0.333, 0.667, 0.555): 1 Np at 1.74 Å
   F (0.000, 0.000, 0.335): 3 Np at 2.41 Å


Np fluorides (±4 kJ/mol per atom of the compound)

compound,F per Np,formation energy per Np (kJ/mol),formation energy per F (kJ/mol)
NpF3,3.00,-1551,-517
NpF4,4.00,-1874,-469
NpF6,6.00,-2063,-344

2 NpF3 + F2 -> 2 NpF4: -646 ± 19 kJ/mol, or -323 per F
NpF4 + F2 → NpF6: -189 ± 13 kJ/mol, or -95 per F